ZHfF7 in P2_1 (No. 4): Z = La, Ce, Pr, Nd, Sm, Eu, Gd, Tb, Dy, Ho, Er, Tm and Lu (computed, from a machine-learned potential, ±0.03 eV/atom)

| compound | a (Å) | b (Å) | c (Å) | β (°) | volume per formula unit (Å³) | Z–F distance (Å) | formation energy (eV/atom) |
| --- | --- | --- | --- | --- | --- | --- | --- |
| LaHfF7 | 6.315 | 5.852 | 8.478 | 102.2 | 153.1 | 2.31 | -4.188 |
| CeHfF7 | 6.272 | 5.813 | 8.423 | 102.2 | 150.0 | 2.29 | -4.173 |
| PrHfF7 | 6.218 | 5.823 | 8.387 | 102.4 | 148.3 | 2.27 | -4.161 |
| NdHfF7 | 6.183 | 5.812 | 8.351 | 102.4 | 146.5 | 2.25 | -4.165 |
| SmHfF7 | 6.130 | 5.783 | 8.295 | 102.5 | 143.5 | 2.23 | -4.165 |
| EuHfF7 | 6.106 | 5.774 | 8.269 | 102.6 | 142.2 | 2.21 | -4.064 |
| GdHfF7 | 6.089 | 5.754 | 8.245 | 102.7 | 140.9 | 2.20 | -4.170 |
| TbHfF7 | 6.059 | 5.744 | 8.214 | 102.8 | 139.4 | 2.19 | -4.175 |
| DyHfF7 | 6.021 | 5.749 | 8.190 | 102.9 | 138.2 | 2.18 | -4.184 |
| HoHfF7 | 5.997 | 5.735 | 8.164 | 102.9 | 136.9 | 2.17 | -4.189 |
| ErHfF7 | 5.977 | 5.720 | 8.142 | 102.9 | 135.7 | 2.16 | -4.195 |
| TmHfF7 | 5.952 | 5.713 | 8.122 | 103.0 | 134.5 | 2.15 | -4.188 |
| LuHfF7 | 5.921 | 5.676 | 8.081 | 103.1 | 132.2 | 2.12 | -4.178 |


Mixtures of solids and their lowest-energy products at 0 K

HfF4 + Hg: no products of lower energy found
CoF3 + ErF3: no products of lower energy found
Li2S + Ru: no products of lower energy found
TaF5 + 5 Rb = Ta + 5 RbF   -8.96 ± 0.2 eV
3 CCl4 + 4 Ac = 3 C + 4 AcCl3   -41.57 ± 0.4 eV
2 Nd2O3 + GeO2 = Nd4GeO8   -1.19 ± 0.2 eV


Reactions of solids, 0 K

HfF4 + LuF3 → LuHfF7
Formation energies (kcal/mol): HfF4 -464; LuF3 -402; LuHfF7 -867.
ΔE = 1×(-867) − 1×(-464) − 1×(-402) = -1 ± 1.5 kcal/mol

HgSe + ZnSe → ZnHgSe2
Formation energies (kcal/mol): HgSe -12.7; ZnSe -42.6; ZnHgSe2 -53.0.
ΔE = 1×(-53.0) − 1×(-12.7) − 1×(-42.6) ≈ 2 ± 3 kcal/mol


Mixtures of solids and their lowest-energy products at 0 K

HfF4 + Tc: no products of lower energy found

3 PBr5 + 5 Tl ⟶ 3 PBr3 + Tl2Br3 + 3 TlBr
Formation energies (kJ/mol): PBr5 -191; Tl 0; PBr3 -158; Tl2Br3 -364; TlBr -165.
ΔE = 3×(-158) + 1×(-364) + 3×(-165) − 3×(-191) − 5×(0) = -760 ± 40 kJ/mol


Median bond lengths in relaxed crystals

bond,neighbours,"average length, median (Å)","average length, middle 80% (Å)",crystals,example
Hf(IV)–F,6,2.00,2.00–2.00,7,Rb2HfF6
W(IV)–F,6,1.97,1.97–1.97,5,MgWF6
Ir(IV)–F,6,1.94,1.93–1.94,5,IrF4
Pt(IV)–F,6,1.93,1.92–1.94,13,Cs2PtF6


Mixtures of solids and their lowest-energy products at 0 K

HfF4 + Mn: no products of lower energy found

2 IrBr3 + 3 Sr ⟶ 2 Ir + 3 SrBr2
Formation energies (eV): IrBr3 −1.483; Sr 0.000; Ir 0.000; SrBr2 −7.359.
ΔE = 2×(0.000) + 3×(−7.359) − 2×(−1.483) − 3×(0.000) ≈ −19.11 ± 0.2 eV

NiSe + Tb2Se3: no products of lower energy found

SmI3 + CsI: no products of lower energy found


Crystal structures of HfFe2 (±0.5 kcal/mol)

1) Fd-3m, 43.1 Å³ per formula unit, energy above the lowest 0.0 kcal/mol; a = 7.010 Å; origin choice 2
   Hf (0.375, 0.375, 0.375): 12 Fe at 2.91 Å, 4 Hf at 3.04 Å
   Fe (0.500, 0.000, 0.500): 6 Fe at 2.48 Å, 6 Hf at 2.91 Å
2) P6_3/mmc, 43.1 Å³ per formula unit, energy above the lowest 1.1 kcal/mol; a = 4.965 Å, c = 8.071 Å
   Hf (0.333, 0.667, 0.062): 12 Fe at 2.89–2.91 Å, 4 Hf at 3.03 Å
   Fe (0.832, 0.664, 0.250): 6 Fe at 2.46–2.50 Å, 6 Hf at 2.89–2.91 Å
   Fe (0.000, 0.000, 0.000): 6 Fe at 2.48 Å, 6 Hf at 2.91 Å
3) P6_3/mmc, 43.0 Å³ per formula unit, energy above the lowest 0.5 kcal/mol; a = 4.960 Å, c = 16.156 Å
   Hf (0.000, 0.000, 0.906): 12 Fe at 2.89 Å, 4 Hf at 3.03 Å
   Hf (0.667, 0.333, 0.156): 12 Fe at 2.90 Å, 4 Hf at 3.03 Å
   Fe (0.667, 0.333, 0.875): 6 Fe at 2.47 Å, 6 Hf at 2.91 Å
   Fe (0.500, 0.000, 0.000): 6 Fe at 2.47 Å, 6 Hf at 2.90 Å
   Fe (0.835, 0.670, 0.750): 6 Fe at 2.46–2.50 Å, 6 Hf at 2.89 Å


Crystal structures of Mg14HfFe (±2 kcal/mol)

a) P-6m2, 343.9 Å³ per formula unit, relative energy 6.1 kcal/mol; a = 6.308 Å, c = 9.979 Å
   Hf: 12 Mg at 3.10–3.15 Å
   Mg: 10 to 12 Mg at 3.03–3.28 Å, 0 to 2 Fe at 3.00–3.15 Å, 0 to 2 Hf at 3.10–3.15 Å
   Fe: 12 Mg at 3.00–3.15 Å
b) Amm2, 343.5 Å³ per formula unit, relative energy 0.0 kcal/mol; a = 10.078 Å, b = 6.153 Å, c = 11.080 Å
   Hf: 10 Mg at 3.05–3.20 Å, 2 Fe at 3.08 Å
   Mg: 8 to 12 Mg at 2.99–3.28 Å, 0 to 2 Fe at 2.91–3.28 Å, 0 to 2 Hf at 3.05–3.20 Å
   Fe: 10 Mg at 2.91–3.28 Å, 2 Hf at 3.08 Å


Crystal structures of HfCoGa (±7 meV/atom)

1) Amm2, 44.9 Å³ per formula unit, relative energy 122 meV/atom
   Hf: 7 Co at 2.84–2.99 Å, 5 Ga at 2.94–2.97 Å, 4 Hf at 2.96–3.08 Å
   Hf: 5 Co at 2.79–2.94 Å, 7 Ga at 2.85–3.05 Å, 4 Hf at 3.01–3.36 Å
   Ga: 6 Co at 2.47–2.51 Å, 6 Hf at 2.85–2.94 Å
   Ga: 2 Co at 2.48 Å, 4 Ga at 2.50–2.56 Å, 6 Hf at 2.97–3.03 Å
   Ga: 2 Co at 2.49 Å, 4 Ga at 2.50–2.53 Å, 6 Hf at 2.97–3.05 Å
   Co: 4 Ga at 2.47–2.49 Å, 2 Co at 2.56 Å, 6 Hf at 2.91–2.97 Å
   Co: 4 Co at 2.50–2.59 Å, 2 Ga at 2.51 Å, 6 Hf at 2.79–2.99 Å
2) P-62m, 45.3 Å³ per formula unit, relative energy 0 meV/atom
   Hf: 5 Co at 2.68–2.77 Å, 6 Ga at 2.84–2.93 Å, 6 Hf at 3.21–3.72 Å
   Ga: 4 Co at 2.47–2.59 Å, 6 Hf at 2.84–2.93 Å
   Co: 3 Ga at 2.59 Å, 6 Hf at 2.68 Å, 2 Co at 3.21 Å
   Co: 6 Ga at 2.47 Å, 3 Hf at 2.77 Å, 2 Co at 3.21 Å


Relaxed crystal structure (±3 kJ/mol per atom)

### Na10Ga4Hf4Si7S5O48
Space group P1 (No. 1), 234 atoms in the conventional cell
Cell: a = 8.752 Å, b = 15.339 Å, c = 22.328 Å, α = 90.66 °, β = 90.60 °, γ = 90.47 °
Na: neighbours 5 to 9 O at 2.20–3.05 Å
Hf: neighbours 6 to 7 O at 1.93–2.32 Å
Ga: neighbours 5 to 6 O at 1.80–2.34 Å
Si: neighbours 4 O at 1.59–1.67 Å
S: neighbours 4 O at 1.43–1.50 Å
O: neighbours 0 to 1 S at 1.43–1.50 Å, 0 to 1 Ga at 1.80–2.34 Å, 0 to 3 Na at 2.20–3.05 Å, 0 to 1 Si at 1.59–1.67 Å, 0 to 1 Hf at 1.93–2.32 Å
Volume 999.1 Å³ per formula unit, formation energy −19250 kJ/mol